## Relaxed crystal structures (computed, machine-learned potential, ±5 kJ/mol per atom)

TbCBr
Space group C2/m (No. 12), 12 atoms in the conventional cell
Cell: a = 6.966 Å, b = 3.775 Å, c = 9.921 Å, β = 99.85 °
Tb ×4 at 0.9123 0.5000 0.1494
C ×4 at 0.5884 0.5000 0.0380
Br ×4 at 0.7025 0.5000 0.6599
Volume 64.3 Å³ per formula unit, formation energy -367 kJ/mol

Tm2RuCu
Space group Fm-3m (No. 225), 16 atoms in the conventional cell
Cell: a = 6.719 Å
Tm ×8 at 0.2500 0.7500 0.7500
Cu ×4 at 0.5000 0.5000 0.5000
Ru ×4 at 0.5000 0.5000 0.0000
Volume 75.8 Å³ per formula unit, formation energy -142 kJ/mol

Ca2H13B3O13
Space group P-1 (No. 2), 62 atoms in the conventional cell
Cell: a = 7.253 Å, b = 7.919 Å, c = 9.807 Å, α = 107.52 °, β = 110.73 °, γ = 94.88 °
Ca ×2 at 0.7420 0.9190 0.9651
Ca ×2 at 0.5824 0.8848 0.3275
B ×2 at 0.3649 0.7167 0.9718
B ×2 at 0.3095 0.7635 0.7129
B ×2 at 0.1448 0.4716 0.7127
H ×2 at 0.6272 0.6314 0.0826
H ×2 at 0.1420 0.7503 0.0573
H ×2 at 0.5056 0.7470 0.5994
H ×2 at 0.0864 0.9046 0.7014
H ×2 at 0.0341 0.2283 0.5402
H ×2 at 0.8747 0.4942 0.5723
H ×2 at 0.9381 0.7969 0.7773
H ×2 at 0.8947 0.5708 0.8590
H ×2 at 0.8337 0.5623 0.9989
H ×2 at 0.8053 0.9948 0.6880
H ×2 at 0.8368 0.1487 0.6264
H ×2 at 0.3476 0.5669 0.3515
H ×2 at 0.5733 0.5437 0.3769
O ×2 at 0.5814 0.7413 0.0704
O ×2 at 0.2840 0.8009 0.0903
O ×2 at 0.3571 0.8312 0.8790
O ×2 at 0.4987 0.8212 0.6953
O ×2 at 0.1679 0.8683 0.6408
O ×2 at 0.2425 0.5686 0.6411
O ×2 at 0.1372 0.2765 0.6468
O ×2 at 0.9364 0.5062 0.6820
O ×2 at 0.2594 0.5310 0.8816
O ×2 at 0.9480 0.9259 0.8209
O ×2 at 0.8769 0.6424 0.9519
O ×2 at 0.7332 0.0491 0.6083
O ×2 at 0.4866 0.6316 0.3939
Volume 245.3 Å³ per formula unit, formation energy -5591 kJ/mol

Mg6NbB
Space group Pm (No. 6), 8 atoms in the conventional cell
Cell: a = 6.418 Å, b = 3.732 Å, c = 7.014 Å, β = 108.04 °
Mg ×1 at 0.6388 0.5000 0.5972
Mg ×1 at 0.9417 0.5000 0.0997
Mg ×1 at 0.0913 0.0000 0.7923
Mg ×1 at 0.2640 0.0000 0.4143
Mg ×1 at 0.7467 0.0000 0.3355
Mg ×1 at 0.5714 0.0000 0.8802
Nb ×1 at 0.3996 0.5000 0.0992
B ×1 at 0.3465 0.5000 0.7816
Volume 159.7 Å³ per formula unit, formation energy 234 kJ/mol

Mg3H43C12O12F
Space group P2_1/c (No. 14), 284 atoms in the conventional cell
Cell: a = 10.545 Å, b = 11.737 Å, c = 19.719 Å, β = 97.27 °
Mg: neighbours 4 to 5 O at 2.00–2.06 Å, 1 to 2 F at 2.12–2.15 Å
H: neighbours 0 to 1 C at 1.09 Å, 0 to 1 O at 0.99–1.04 Å
C: neighbours 3 H at 1.09 Å, 1 O at 1.40–1.43 Å
O: neighbours 1 C at 1.40–1.43 Å, 0 to 3 Mg at 2.00–2.06 Å, 0 to 1 H at 0.99–1.04 Å
F: neighbours 4 Mg at 2.12–2.15 Å
Volume 605.3 Å³ per formula unit, formation energy -4897 kJ/mol

Bi3O5
Space group C2 (No. 5), 32 atoms in the conventional cell
Cell: a = 11.828 Å, b = 5.720 Å, c = 8.332 Å, β = 112.70 °
Bi ×4 at 0.6522 0.0860 0.8425
Bi ×4 at 0.6937 0.0127 0.3198
Bi ×2 at 0.0000 0.0136 0.0000
Bi ×2 at 0.5000 0.4699 0.5000
O ×4 at 0.6456 0.2573 0.0853
O ×4 at 0.6524 0.2420 0.5686
O ×4 at 0.6957 0.7974 0.0935
O ×4 at 0.6414 0.7144 0.5710
O ×4 at 0.5235 0.3975 0.7560
Volume 130.0 Å³ per formula unit, formation energy -838 kJ/mol


## Relaxed crystal structure (±0.7 kcal/mol per atom)

SrLaEuNbO6
Space group P42_12 (No. 90), 20 atoms in the conventional cell
Cell: a = 5.889 Å, c = 8.653 Å
Sr ×2 at 0.5000 0.5000 0.0000; neighbours 8 O at 2.61–2.95 Å
La ×2 at 0.5000 0.0000 0.7496; neighbours 6 O at 2.33–2.37 Å
Eu ×2 at 0.5000 0.5000 0.5000; neighbours 8 O at 2.61–2.95 Å
Nb ×2 at 0.5000 0.0000 0.2501; neighbours 6 O at 1.98 Å
O ×2 at 0.5000 0.0000 0.0192; neighbours 1 Nb at 2.00 Å, 1 La at 2.33 Å, 4 Sr at 2.95 Å
O ×2 at 0.5000 0.0000 0.4806; neighbours 1 Nb at 1.99 Å, 1 La at 2.33 Å, 4 Eu at 2.95 Å
O ×8 at 0.6982 0.6498 0.7499; neighbours 1 Nb at 1.98 Å, 1 La at 2.37 Å, 1 Eu at 2.61 Å, 1 Sr at 2.61 Å
Volume 150.0 Å³ per formula unit, formation energy −752 kcal/mol